# Crystal structure (calculated, ±0.07 eV per atom)

### UCu4Ag
Space group F-43m (No. 216), 24 atoms in the conventional cell
Cell: a = 7.125 Å
U ×4 at 0.5000 0.5000 0.0000; neighbours 12 Cu at 2.96 Å, 4 Ag at 3.09 Å
Cu ×16 at 0.8764 0.3764 0.1236; neighbours 6 Cu at 2.49–2.55 Å, 3 Ag at 2.95 Å, 3 U at 2.96 Å
Ag ×4 at 0.7500 0.2500 0.7500; neighbours 12 Cu at 2.95 Å, 4 U at 3.09 Å
Volume 90.4 Å³ per formula unit, formation energy -0.10 eV per formula unit

---

# UE4Al8 (I4/mmm), E = Cr, Mn, Fe and Cu

compound: UCr4Al8, UMn4Al8, UFe4Al8, UCu4Al8
a (Å): 8.905, 8.800, 8.703, 8.774
c (Å): 5.036, 5.160, 4.996, 5.106
volume per formula unit (Å³): 199.7, 199.8, 189.2, 196.5
shortest distance from E (Å): 2.52, 2.56, 2.50, 2.55
energy of formation (eV per formula unit): −2.20, −3.72, −4.33, −3.37

---

# Crystal structures (±0.07 eV/atom)

### UFe8Al4
Space group I4/mmm (No. 139), 26 atoms in the conventional cell
Cell: a = 8.530 Å, c = 4.862 Å
U ×2 at 0.5000 0.5000 0.5000; neighbours 4 Al at 2.96 Å, 16 Fe at 3.10–3.25 Å, 2 U at 4.86 Å
Al ×8 at 0.5000 0.8473 0.5000; neighbours 8 Fe at 2.59–2.68 Å, 1 Al at 2.61 Å, 1 U at 2.96 Å
Fe ×8 at 0.7500 0.7500 0.2500; neighbours 6 Fe at 2.43–2.46 Å, 4 Al at 2.59 Å, 2 U at 3.25 Å
Fe ×8 at 0.5000 0.2750 0.0000; neighbours 6 Fe at 2.46–2.71 Å, 4 Al at 2.65–2.68 Å, 2 U at 3.10 Å
Volume 176.9 Å³ per formula unit, formation energy -0.150 eV/atom

---

### Bi12PtCl12
Space group P-1 (No. 2), 25 atoms in the conventional cell
Cell: a = 8.961 Å, b = 9.041 Å, c = 9.094 Å, α = 91.23 °, β = 90.46 °, γ = 92.66 °
Bi ×2 at 0.4543 0.7928 0.4639; neighbours 4 Cl at 2.75–2.85 Å
Bi ×2 at 0.7964 0.5486 0.4449; neighbours 4 Cl at 2.73–2.83 Å
Bi ×2 at 0.9406 0.9786 0.7493; neighbours 3 Bi at 2.90–3.13 Å
Bi ×2 at 0.9508 0.2461 0.9325; neighbours 3 Bi at 2.90–3.17 Å
Bi ×2 at 0.4492 0.4484 0.2066; neighbours 4 Cl at 2.75–2.83 Å
Bi ×2 at 0.7776 0.9656 0.0523; neighbours 4 Bi at 3.11–3.17 Å
Pt ×1 at 0.5000 0.5000 0.5000
Cl ×2 at 0.8541 0.5729 0.7487; neighbours 2 Bi at 2.75–2.81 Å
Cl ×2 at 0.8453 0.2535 0.4639; neighbours 2 Bi at 2.73–2.78 Å
Cl ×2 at 0.4210 0.7442 0.1546; neighbours 2 Bi at 2.75–2.85 Å
Cl ×2 at 0.2465 0.4871 0.8549; neighbours 2 Bi at 2.76–2.83 Å
Cl ×2 at 0.4805 0.1416 0.2456; neighbours 2 Bi at 2.75–2.83 Å
Cl ×2 at 0.7555 0.8558 0.4219; neighbours 2 Bi at 2.76–2.83 Å
Volume 735.8 Å³ per formula unit, formation energy -0.673 eV/atom

---

### RbPrS2O12
Space group P2_1/c (No. 14), 64 atoms in the conventional cell
Cell: a = 6.557 Å, b = 16.957 Å, c = 8.615 Å, β = 98.00 °
Rb ×4 at 0.3004 0.2346 0.2442; neighbours 14 O at 2.87–3.75 Å
Pr ×4 at 0.8181 0.3897 0.0565; neighbours 10 O at 2.38–2.85 Å
S ×4 at 0.8610 0.2160 0.9514; neighbours 4 O at 1.45–1.50 Å
S ×4 at 0.2835 0.4374 0.0899; neighbours 4 O at 1.47–1.49 Å
O ×4 at 0.6925 0.1434 0.2522; neighbours 1 Pr at 2.70 Å, 1 Rb at 2.99 Å
O ×4 at 0.1389 0.4478 0.9415; neighbours 1 S at 1.49 Å, 2 Pr at 2.64–2.77 Å, 1 Rb at 3.75 Å
O ×4 at 0.3331 0.7567 0.5235; neighbours 1 S at 1.49 Å, 1 Pr at 2.52 Å, 2 Rb at 2.91–3.57 Å
O ×4 at 0.7275 0.4648 0.3354; neighbours 1 O at 1.27 Å, 1 Pr at 2.85 Å
O ×4 at 0.3380 0.0670 0.0318; neighbours 1 O at 1.26 Å, 1 Rb at 3.41 Å
O ×4 at 0.9182 0.1530 0.0619; neighbours 1 S at 1.45 Å, 1 Rb at 3.09 Å
O ×4 at 0.1599 0.4077 0.2077; neighbours 1 S at 1.47 Å, 1 Pr at 2.45 Å, 1 Rb at 3.08 Å
O ×4 at 0.8410 0.3114 0.2880; neighbours 1 S at 1.47 Å, 1 Pr at 2.38 Å, 2 Rb at 3.35–3.75 Å
O ×4 at 0.0208 0.2801 0.9731; neighbours 1 S at 1.50 Å, 1 Pr at 2.45 Å, 2 Rb at 2.87–2.88 Å
O ×4 at 0.3726 0.5152 0.1320; neighbours 1 S at 1.47 Å, 1 Pr at 2.50 Å
O ×4 at 0.2561 0.0391 0.1433; neighbours 2 O at 1.26–1.27 Å, 1 Rb at 3.43 Å
O ×4 at 0.4462 0.3800 0.0713; neighbours 1 S at 1.47 Å, 1 Pr at 2.46 Å, 2 Rb at 3.10–3.45 Å
Volume 237.1 Å³ per formula unit, formation energy -1.485 eV/atom

---

### MnAl2Te4
Space group I-42m (No. 121), 14 atoms in the conventional cell
Cell: a = 5.903 Å, c = 12.399 Å
Mn ×2 at 0.0000 0.0000 0.0000; neighbours 4 Te at 2.73 Å
Al ×4 at 0.5000 0.0000 0.7500; neighbours 4 Te at 2.62 Å
Te ×8 at 0.7722 0.7722 0.6225; neighbours 2 Al at 2.62 Å, 1 Mn at 2.73 Å
Volume 216.0 Å³ per formula unit, formation energy -0.590 eV/atom
Same arrangement of atoms: ZnGa2S4, Cu2GeSe4, HgGa2Te4, CdIn2Se4

---

# Polymorphs of UCu4Al8 (±7 meV/atom)

1) I4/mmm, 196.5 Å³ per formula unit, energy above the lowest 0 meV/atom; a = 8.774 Å, c = 5.106 Å
   U (0.500, 0.500, 0.500): 12 Al at 3.04–3.19 Å, 8 Cu at 3.35 Å
   Al (0.847, 0.500, 0.500): 4 Cu at 2.68 Å, 5 Al at 2.69–2.82 Å, 1 U at 3.04 Å
   Al (0.282, 0.500, 0.000): 4 Cu at 2.55 Å, 6 Al at 2.70–2.82 Å, 2 U at 3.19 Å
   Cu (0.250, 0.250, 0.750): 2 Cu at 2.55 Å, 8 Al at 2.55–2.68 Å, 2 U at 3.35 Å
2) I4/mmm, 204.7 Å³ per formula unit, energy above the lowest 200 meV/atom; a = 8.711 Å, c = 5.397 Å
   U (0.000, 0.000, 0.000): 4 Cu at 3.06 Å, 16 Al at 3.35 Å
   Al (0.750, 0.750, 0.250): 6 Al at 2.57–2.70 Å, 4 Cu at 2.71 Å, 2 U at 3.36 Å
   Al (0.272, 0.500, 0.000): 6 Al at 2.57–2.81 Å, 4 Cu at 2.70–2.90 Å, 2 U at 3.35 Å
   Cu (0.851, 0.500, 0.500): 5 Cu at 2.59–3.26 Å, 8 Al at 2.70–2.90 Å, 1 U at 3.06 Å

---

# Polymorphs of UFeAl (±0.5 kcal/mol)

A) Amm2, 49.5 Å³ per formula unit, energy above the lowest 0.0 kcal/mol; a = 8.152 Å, b = 5.229 Å, c = 9.285 Å
   U (0.183, 0.000, 0.671): 5 Fe at 2.97–3.01 Å, 4 U at 2.98–3.44 Å, 7 Al at 3.03–3.15 Å
   U (0.337, 0.500, 0.825): 4 U at 2.66–3.44 Å, 7 Fe at 2.93–3.10 Å, 5 Al at 3.06–3.16 Å
   Al (0.260, 0.500, 0.503): 4 Fe at 2.51–2.63 Å, 2 Al at 2.64 Å, 6 U at 3.06–3.16 Å
   Al (0.000, 0.743, 0.915): 4 Al at 2.54–2.69 Å, 2 Fe at 2.60–2.73 Å, 6 U at 3.03–3.14 Å
   Fe (0.000, 0.500, 0.671): 6 Al at 2.60–2.73 Å, 6 U at 3.01–3.10 Å
   Fe (0.500, 0.764, 0.584): 4 Fe at 2.47–2.76 Å, 2 Al at 2.51 Å, 6 U at 2.95–3.01 Å
   Fe (0.500, 0.000, 0.830): 2 Al at 2.53 Å, 4 Fe at 2.60–2.73 Å, 6 U at 2.93–2.98 Å

B) Amm2, 49.4 Å³ per formula unit, energy above the lowest 0.3 kcal/mol; a = 8.579 Å, b = 5.260 Å, c = 8.761 Å
   U (0.181, 0.500, 0.153): 5 U at 2.78–4.79 Å, 7 Fe at 2.96–3.13 Å, 5 Al at 3.06–3.19 Å
   U (0.285, 0.500, 0.852): 6 U at 2.78–4.88 Å, 5 Fe at 2.83–3.07 Å, 7 Al at 3.00–3.22 Å
   Al (0.000, 0.500, 0.653): 6 Fe at 2.53–2.58 Å, 6 U at 3.00–3.06 Å
   Al (0.500, 0.246, 0.093): 4 Al at 2.55–2.68 Å, 2 Fe at 2.61 Å, 6 U at 3.09–3.20 Å
   Al (0.500, 0.500, 0.341): 4 Al at 2.55 Å, 2 Fe at 2.56 Å, 6 U at 3.19–3.22 Å
   Fe (0.252, 0.500, 0.503): 4 Al at 2.53–2.61 Å, 2 Fe at 2.66 Å, 6 U at 2.96–3.13 Å
   Fe (0.000, 0.760, 0.902): 4 Fe at 2.52–2.74 Å, 2 Al at 2.53–2.58 Å, 6 U at 2.83–3.02 Å

---

# Polymorphs of UAl3 (±3 kJ/mol)

a) P6_3/mmc, 76.3 Å³ per formula unit, energy above the lowest 7.4 kJ/mol
   U: 12 Al at 3.02–3.10 Å, 8 U at 4.25–4.59 Å
   Al: 6 Al at 2.79–2.80 Å, 4 U at 3.02–3.10 Å

b) Pm-3m, 76.4 Å³ per formula unit, energy above the lowest 0.0 kJ/mol
   U: 12 Al at 3.00 Å, 6 U at 4.24 Å
   Al: 8 Al at 3.00 Å, 4 U at 3.00 Å

---

# Polymorphs of Mg16UAl12 (±7 meV/atom)

1) I-43m, 576.8 Å³ per formula unit, relative energy 0 meV/atom; a = 10.488 Å
   Mg: 5 to 6 Al at 2.84–3.17 Å, 6 to 8 Mg at 3.02–3.49 Å, 0 to 1 U at 3.27 Å
   U: 12 Al at 3.19 Å, 4 Mg at 3.27 Å
   Al: 3 Al at 2.67–2.76 Å, 7 Mg at 2.84–3.17 Å, 1 U at 3.19 Å

2) R3m, 579.4 Å³ per formula unit, relative energy 11 meV/atom; a = 15.076 Å, c = 8.831 Å
   Mg: 4 to 12 Al at 2.79–3.21 Å, 3 to 8 Mg at 3.04–3.51 Å, 0 to 1 U at 3.10–3.56 Å
   U: 7 Mg at 3.10–3.56 Å, 9 Al at 3.19 Å
   Al: 3 Al at 2.66–2.77 Å, 6 to 8 Mg at 2.79–3.21 Å, 0 to 1 U at 3.19 Å

---

# Crystal structure (±0.07 eV per atom)

UFe2Al10
Space group Cmcm (No. 63), 52 atoms in the conventional cell
Cell: a = 8.842 Å, b = 10.125 Å, c = 8.951 Å
U ×4 at 0.5000 0.3773 0.2500; neighbours 16 Al at 3.09–3.58 Å, 4 Fe at 3.40 Å
Al ×8 at 0.3490 0.1289 0.7500; neighbours 9 Al at 2.59–2.99 Å, 2 Fe at 2.70 Å, 1 U at 3.09 Å
Al ×8 at 0.5000 0.1258 0.0493; neighbours 8 Al at 2.56–2.99 Å, 2 Fe at 2.58 Å, 1 U at 3.12 Å
Al ×8 at 0.5000 0.6572 0.4020; neighbours 2 Fe at 2.56 Å, 8 Al at 2.56–2.89 Å, 2 U at 3.13 Å
Al ×8 at 0.2730 0.1387 0.2500; neighbours 2 Fe at 2.51 Å, 8 Al at 2.59–2.79 Å, 2 U at 3.14–3.58 Å
Al ×8 at 0.7743 0.0000 0.5000; neighbours 2 Fe at 2.54 Å, 8 Al at 2.68–2.81 Å, 2 U at 3.25 Å
Fe ×8 at 0.2500 0.2500 0.0000; neighbours 10 Al at 2.51–2.70 Å, 2 U at 3.40 Å
Volume 200.3 Å³ per formula unit, formation energy -3.68 eV per formula unit

---

# Crystal structure (±6 kJ/mol per atom)

### UMn4Al8
Space group I4/mmm (No. 139), 26 atoms in the conventional cell
Cell: a = 8.800 Å, c = 5.160 Å
U ×2 at 0.5000 0.5000 0.5000
Mn ×8 at 0.2500 0.7500 0.7500
Al ×8 at 0.7783 0.0000 0.5000
Al ×8 at 0.3412 0.0000 0.0000
Volume 199.8 Å³ per formula unit, formation energy -359 kJ/mol

---

# Polymorphs of U2AsSe (±0.6 kcal/mol)

A) P4/mmm, 87.8 Å³ per formula unit, energy above the lowest 20.0 kcal/mol; a = 3.524 Å, c = 7.071 Å
   U (0.000, 0.000, 0.242): 4 As at 3.02 Å, 4 Se at 3.09 Å
   As (0.500, 0.500, 0.000): 8 U at 3.02 Å
   Se (0.500, 0.500, 0.500): 8 U at 3.09 Å

B) I4_1/amd, 97.0 Å³ per formula unit, energy above the lowest 0.0 kcal/mol; a = 5.788 Å, c = 11.589 Å; origin choice 2
   U (0.500, 0.750, 0.127): 3 As at 2.88–2.89 Å, 3 Se at 2.89–2.92 Å
   As (0.500, 0.750, 0.375): 6 U at 2.88–2.89 Å
   Se (0.000, 0.250, 0.375): 6 U at 2.89–2.92 Å

C) P4/mmm, 97.0 Å³ per formula unit, energy above the lowest 0.2 kcal/mol; a = 4.093 Å, c = 5.786 Å
   U (0.000, 0.000, 0.500): 2 As at 2.89 Å, 4 Se at 2.89 Å
   U (0.500, 0.500, 0.000): 2 Se at 2.89 Å, 4 As at 2.89 Å
   As (0.000, 0.000, 0.000): 6 U at 2.89 Å
   Se (0.500, 0.500, 0.500): 6 U at 2.89 Å